Crystal structures (computed, from a machine-learned potential, ±6 kJ/mol per atom)

Sr3Al2Si2
Space group Immm (No. 71), 14 atoms in the conventional cell
Cell: a = 4.181 Å, b = 4.810 Å, c = 19.060 Å
Sr ×2; neighbours 8 Al at 3.43 Å, 4 Si at 3.59 Å, 8 Sr at 4.10–4.81 Å
Sr ×4; neighbours 2 Al at 3.30 Å, 5 Si at 3.30–3.34 Å, 10 Sr at 4.03–4.81 Å
Al ×4; neighbours 2 Si at 2.51 Å, 1 Al at 2.55 Å, 6 Sr at 3.30–3.43 Å
Si ×4; neighbours 2 Al at 2.51 Å, 7 Sr at 3.30–3.59 Å
Volume 191.7 Å³ per formula unit, formation energy -308 kJ/mol

Tb12Al7Si
Space group I4/mcm (No. 140), 80 atoms in the conventional cell
Cell: a = 11.603 Å, c = 15.268 Å
Tb ×8; neighbours 6 Al at 2.98–3.70 Å, 12 Tb at 3.09–4.83 Å
Tb ×32; neighbours 1 Si at 2.98 Å, 5 Al at 3.05–3.30 Å, 10 Tb at 3.44–4.83 Å
Tb ×8; neighbours 5 Al at 3.10–3.47 Å, 10 Tb at 3.60–3.75 Å
Al ×8; neighbours 9 Tb at 2.98–3.47 Å
Al ×4; neighbours 8 Tb at 3.21 Å
Al ×16; neighbours 1 Al at 2.75 Å, 9 Tb at 3.04–3.70 Å
Si ×4; neighbours 8 Tb at 2.98 Å
Volume 513.9 Å³ per formula unit, formation energy -830 kJ/mol
Same arrangement of atoms: Ho12Al7Si, Tm12Al7Si

Tb2Al3Si2
Space group C2/m (No. 12), 14 atoms in the conventional cell
Cell: a = 10.155 Å, b = 4.036 Å, c = 6.566 Å, β = 101.10 °
Tb ×4; neighbours 5 Si at 2.88–3.00 Å, 7 Al at 3.01–3.49 Å, 6 Tb at 3.68–4.46 Å
Al ×4; neighbours 2 Si at 2.59 Å, 2 Al at 2.78 Å, 5 Tb at 3.17–3.49 Å
Al ×2; neighbours 2 Si at 2.71 Å, 4 Tb at 3.01 Å
Si ×4; neighbours 1 Si at 2.36 Å, 3 Al at 2.59–2.71 Å, 5 Tb at 2.88–3.00 Å
Volume 132.1 Å³ per formula unit, formation energy -399 kJ/mol

Tc2AlSi
Space group Imm2 (No. 44), 8 atoms in the conventional cell
Cell: a = 2.936 Å, b = 7.556 Å, c = 5.017 Å
Al ×2; neighbours 6 Tc at 2.53–2.59 Å, 2 Si at 2.74 Å, 2 Al at 2.94 Å
Si ×2; neighbours 6 Tc at 2.46–2.58 Å, 2 Al at 2.74 Å
Tc ×4; neighbours 3 Si at 2.46–2.58 Å, 3 Al at 2.53–2.59 Å, 7 Tc at 2.92–3.53 Å
Volume 55.7 Å³ per formula unit, formation energy -133 kJ/mol

AlSiTe3
Space group P-31m (No. 162), 10 atoms in the conventional cell
Cell: a = 6.810 Å, c = 7.019 Å
Al ×2; neighbours 6 Te at 2.82 Å
Si ×2; neighbours 1 Si at 2.27 Å, 3 Te at 2.50 Å
Te ×6; neighbours 1 Si at 2.50 Å, 2 Al at 2.82 Å
Volume 141.0 Å³ per formula unit, formation energy -170 kJ/mol
Same arrangement of atoms: InSiTe3

Ti20Al3Si9
Space group Pm (No. 6), 32 atoms in the conventional cell
Cell: a = 7.481 Å, b = 5.177 Å, c = 12.993 Å, β = 90.06 °
Ti ×2; neighbours 8 Ti at 2.56–3.23 Å, 4 Si at 2.61–2.66 Å, 2 Al at 2.66 Å
Ti ×2; neighbours 8 Ti at 2.57–3.21 Å, 5 Si at 2.63–2.66 Å, 1 Al at 2.67 Å
Ti ×2; neighbours 8 Ti at 2.56–3.26 Å, 4 Si at 2.62–2.67 Å, 2 Al at 2.66 Å
Ti ×2; neighbours 8 Ti at 2.58–3.22 Å, 5 Si at 2.62–2.65 Å, 1 Al at 2.67 Å
Ti ×1; neighbours 4 Si at 2.56–2.83 Å, 1 Al at 2.71 Å, 10 Ti at 3.12–3.19 Å
Ti ×1; neighbours 3 Si at 2.55–2.84 Å, 2 Al at 2.63–2.71 Å, 10 Ti at 3.15–3.26 Å
Ti ×1; neighbours 3 Si at 2.54–2.84 Å, 2 Al at 2.62–2.72 Å, 10 Ti at 3.12–3.23 Å
Ti ×1; neighbours 4 Si at 2.55–2.79 Å, 1 Al at 2.63 Å, 10 Ti at 3.08–3.28 Å
Ti ×1; neighbours 2 Al at 2.61 Å, 3 Si at 2.69–2.78 Å, 10 Ti at 3.11–3.28 Å
Ti ×1; neighbours 4 Si at 2.55–2.79 Å, 1 Al at 2.62 Å, 10 Ti at 3.08–3.22 Å
Ti ×1; neighbours 3 Si at 2.55–2.71 Å, 2 Al at 2.83 Å, 10 Ti at 3.16–3.22 Å
Ti ×1; neighbours 3 Si at 2.55–2.70 Å, 2 Al at 2.84 Å, 10 Ti at 3.16–3.21 Å
Ti ×1; neighbours 3 Si at 2.56–2.71 Å, 2 Al at 2.83 Å, 10 Ti at 3.16–3.21 Å
Ti ×1; neighbours 5 Si at 2.58–2.80 Å, 10 Ti at 3.11–3.25 Å
Ti ×1; neighbours 5 Si at 2.60–2.79 Å, 10 Ti at 3.09–3.25 Å
Ti ×1; neighbours 5 Si at 2.58–2.80 Å, 10 Ti at 3.11–3.21 Å
Al ×1; neighbours 9 Ti at 2.61–2.84 Å
Al ×1; neighbours 9 Ti at 2.62–2.83 Å
Al ×1; neighbours 9 Ti at 2.61–2.83 Å
Si ×1; neighbours 9 Ti at 2.55–2.80 Å
Si ×1; neighbours 9 Ti at 2.54–2.79 Å
Si ×1; neighbours 9 Ti at 2.55–2.80 Å
Si ×1; neighbours 9 Ti at 2.58–2.84 Å
Si ×1; neighbours 9 Ti at 2.59–2.83 Å
Si ×1; neighbours 9 Ti at 2.58–2.84 Å
Si ×1; neighbours 9 Ti at 2.55–2.79 Å
Si ×1; neighbours 9 Ti at 2.56–2.78 Å
Si ×1; neighbours 9 Ti at 2.55–2.79 Å
Volume 503.2 Å³ per formula unit, formation energy -1973 kJ/mol

Tm12Al7Si
Space group I4/mcm (No. 140), 80 atoms in the conventional cell
Cell: a = 11.399 Å, c = 15.013 Å
Tm ×8; neighbours 6 Al at 2.92–3.65 Å, 12 Tm at 3.08–4.75 Å
Tm ×32; neighbours 1 Si at 2.93 Å, 5 Al at 2.98–3.23 Å, 10 Tm at 3.40–4.75 Å
Tm ×8; neighbours 5 Al at 3.04–3.39 Å, 10 Tm at 3.54–3.68 Å
Al ×8; neighbours 9 Tm at 2.92–3.39 Å
Al ×4; neighbours 8 Tm at 3.17 Å
Al ×16; neighbours 1 Al at 2.73 Å, 9 Tm at 2.98–3.65 Å
Si ×4; neighbours 8 Tm at 2.93 Å
Volume 487.7 Å³ per formula unit, formation energy -847 kJ/mol
Same arrangement of atoms: Tb12Al7Si, Ho12Al7Si

U2Al3Si
Space group R-3m (No. 166), 18 atoms in the conventional cell
Cell: a = 5.375 Å, c = 13.274 Å
U ×6; neighbours 3 Si at 3.15 Å, 9 Al at 3.16 Å, 4 U at 3.30–3.32 Å
Al ×9; neighbours 4 Al at 2.69 Å, 2 Si at 2.70 Å, 6 U at 3.16 Å
Si ×3; neighbours 6 Al at 2.70 Å, 6 U at 3.15 Å
Volume 110.7 Å³ per formula unit, formation energy -197 kJ/mol
Same arrangement of atoms: Tb2Co3Ni, Zr2Mo3Co, Y2Ru3Ni, Hf2CuAl3